Crystal structures (computed, from a machine-learned potential, ±5 kJ/mol per atom)

### CuReO4
Space group I4_1cd (No. 110), 96 atoms in the conventional cell
Cell: a = 13.646 Å, c = 7.792 Å
Cu ×16 at 0.1175 0.6617 0.4337; neighbours 4 O at 1.93–2.11 Å
Re ×16 at 0.1028 0.8567 0.7470; neighbours 4 O at 1.73–1.75 Å
O ×16 at 0.8525 0.0358 0.6572; neighbours 1 Re at 1.74 Å, 1 Cu at 2.11 Å
O ×16 at 0.6322 0.9773 0.5264; neighbours 1 Re at 1.73 Å, 1 Cu at 2.04 Å
O ×16 at 0.3361 0.8412 0.6957; neighbours 1 Re at 1.75 Å, 1 Cu at 1.96 Å
O ×16 at 0.8727 0.2394 0.6096; neighbours 1 Re at 1.73 Å, 1 Cu at 1.93 Å
Volume 90.7 Å³ per formula unit, formation energy -759 kJ/mol

### Tb4Si7
Space group Pmm2 (No. 25), 11 atoms in the conventional cell
Cell: a = 3.957 Å, b = 4.045 Å, c = 13.530 Å
Tb ×1 at 0.5000 0.0000 0.6228; neighbours 12 Si at 3.03–3.23 Å, 8 Tb at 3.87–4.04 Å
Tb ×1 at 0.0000 0.5000 0.1291; neighbours 10 Si at 3.02–3.09 Å, 8 Tb at 3.92–4.04 Å
Tb ×1 at 0.5000 0.5000 0.8781; neighbours 12 Si at 3.03–3.10 Å, 8 Tb at 3.93–4.04 Å
Tb ×1 at 0.0000 0.0000 0.3773; neighbours 8 Si at 2.90–2.96 Å, 8 Tb at 3.87–4.04 Å
Si ×1 at 0.0000 0.5000 0.7087; neighbours 3 Si at 2.32 Å, 6 Tb at 3.03–3.06 Å
Si ×1 at 0.5000 0.0000 0.2208; neighbours 1 Si at 2.29 Å, 6 Tb at 2.90–3.09 Å
Si ×1 at 0.0000 0.0000 0.7925; neighbours 3 Si at 2.31 Å, 6 Tb at 3.03–3.06 Å
Si ×1 at 0.0000 0.5000 0.5370; neighbours 3 Si at 2.32–2.40 Å, 6 Tb at 2.96–3.06 Å
Si ×1 at 0.5000 0.0000 0.0518; neighbours 3 Si at 2.29–2.32 Å, 6 Tb at 3.02–3.10 Å
Si ×1 at 0.0000 0.0000 0.9629; neighbours 3 Si at 2.31 Å, 6 Tb at 3.02–3.05 Å
Si ×1 at 0.5000 0.5000 0.4370; neighbours 2 Si at 2.40 Å, 6 Tb at 2.94–3.23 Å
Volume 216.6 Å³ per formula unit, formation energy -671 kJ/mol

### Pr6Mn23
Space group Fm-3m (No. 225), 116 atoms in the conventional cell
Cell: a = 12.612 Å
Pr ×24 at 0.5000 0.5000 0.7037; neighbours 13 Mn at 3.09–3.74 Å, 4 Pr at 3.63 Å
Mn ×4 at 0.0000 0.5000 0.5000; neighbours 8 Mn at 2.63 Å, 6 Pr at 3.74 Å
Mn ×24 at 0.7500 0.2500 0.5000; neighbours 8 Mn at 2.58–2.77 Å, 4 Pr at 3.21 Å
Mn ×32 at 0.6203 0.1203 0.3797; neighbours 10 Mn at 2.63–3.03 Å, 3 Pr at 3.09 Å
Mn ×32 at 0.8230 0.3230 0.1770; neighbours 9 Mn at 2.58–2.75 Å, 3 Pr at 3.17 Å
Volume 501.5 Å³ per formula unit, formation energy 82 kJ/mol